Crystal structures (computed, machine-learned potential, ±0.03 eV/atom)

### MgCo5Fe3O16
Space group Cm (No. 8), 50 atoms in the conventional cell
Cell: a = 9.673 Å, b = 5.583 Å, c = 9.021 Å, β = 90.12 °
Mg ×2 at 0.1707 0.5000 0.0387; neighbours 6 O at 2.03–2.10 Å
Fe ×2 at 0.1635 0.0000 0.8143; neighbours 6 O at 1.78–1.96 Å
Fe ×4 at 0.0837 0.7512 0.3134; neighbours 6 O at 1.81–1.91 Å
Co ×4 at 0.4165 0.2536 0.8075; neighbours 6 O at 1.80–1.91 Å
Co ×2 at 0.3336 0.0000 0.5330; neighbours 6 O at 1.88–1.93 Å
Co ×2 at 0.3332 0.5000 0.3227; neighbours 6 O at 1.87–1.89 Å
Co ×2 at 0.1648 0.5000 0.6353; neighbours 4 O at 1.86–1.88 Å
O ×4 at 0.4193 0.2526 0.4293; neighbours 2 Co at 1.88 Å, 1 Fe at 1.91 Å
O ×2 at 0.4774 0.0000 0.6810; neighbours 4 Co at 1.86–1.93 Å
O ×2 at 0.3296 0.0000 0.9129; neighbours 1 Fe at 1.84 Å, 2 Co at 1.90 Å
O ×2 at 0.0028 0.0000 0.6995; neighbours 1 Fe at 1.87 Å, 2 Co at 1.88 Å
O ×2 at 0.4990 0.5000 0.2118; neighbours 2 Fe at 1.85 Å, 1 Co at 1.89 Å
O ×4 at 0.2600 0.2184 0.6793; neighbours 3 Co at 1.86–1.93 Å, 1 Fe at 1.96 Å
O ×2 at 0.3417 0.5000 0.9072; neighbours 2 Co at 1.80 Å, 1 Mg at 2.04 Å
O ×2 at 0.1628 0.0000 0.4309; neighbours 1 Co at 1.89 Å, 2 Fe at 1.91 Å
O ×4 at 0.2407 0.7270 0.2059; neighbours 1 Fe at 1.81 Å, 1 Co at 1.87 Å, 1 Mg at 2.08 Å
O ×2 at 0.1651 0.5000 0.4265; neighbours 2 Co at 1.88 Å, 2 Fe at 1.90 Å
O ×4 at 0.0835 0.7557 0.9086; neighbours 1 Fe at 1.78 Å, 1 Co at 1.85 Å, 1 Mg at 2.03 Å
O ×2 at 0.0153 0.5000 0.2011; neighbours 2 Fe at 1.85 Å, 1 Mg at 2.10 Å
Volume 243.6 Å³ per formula unit, formation energy −1.250 eV/atom

### MgCo2FeO6
Space group C2/m (No. 12), 20 atoms in the conventional cell
Cell: a = 10.774 Å, b = 2.812 Å, c = 7.044 Å, β = 108.39 °
Mg ×2 at 0.0000 0.0000 0.5000; neighbours 6 O at 2.08 Å
Fe ×2 at 0.0000 0.5000 0.0000; neighbours 6 O at 1.89–2.10 Å
Co ×4 at 0.6756 0.5000 0.3353; neighbours 6 O at 1.87–1.95 Å
O ×4 at 0.0463 0.5000 0.3132; neighbours 2 Co at 1.95 Å, 2 Mg at 2.09 Å, 1 Fe at 2.10 Å
O ×4 at 0.8772 0.0000 0.9485; neighbours 2 Fe at 1.89 Å, 1 Co at 1.90 Å
O ×4 at 0.7033 0.5000 0.6134; neighbours 3 Co at 1.87 Å, 1 Mg at 2.08 Å
Volume 101.2 Å³ per formula unit, formation energy −1.575 eV/atom

### MgCo2Fe3SbP6O24
Space group R3 (No. 146), 111 atoms in the conventional cell
Cell: a = 8.528 Å, c = 21.894 Å
Mg ×3 at 0.3333 0.6667 0.0471; neighbours 6 O at 2.03–2.18 Å
Fe ×3 at 0.3333 0.6667 0.3231; neighbours 6 O at 1.92–2.04 Å
Fe ×3 at 0.6667 0.3333 0.1851; neighbours 6 O at 1.94–2.12 Å
Fe ×3 at 0.0000 0.0000 0.2542; neighbours 6 O at 1.98–2.05 Å
Co ×3 at 0.6667 0.3333 0.3196; neighbours 6 O at 2.02–2.30 Å
Co ×3 at 0.3333 0.6667 0.1818; neighbours 6 O at 2.21–2.26 Å
Sb ×3 at 0.0000 0.0000 0.1194; neighbours 3 O at 2.04 Å
P ×9 at 0.0006 0.6942 0.2592; neighbours 4 O at 1.52–1.55 Å
P ×9 at 0.3834 0.0423 0.0873; neighbours 4 O at 1.50–1.61 Å
O ×9 at 0.8197 0.0142 0.3125; neighbours 1 P at 1.55 Å, 1 Fe at 2.05 Å, 1 Mg at 2.18 Å
O ×9 at 0.8243 0.5135 0.2556; neighbours 1 P at 1.52 Å, 1 Co at 2.02 Å, 1 Fe at 2.12 Å
O ×9 at 0.0280 0.8203 0.2051; neighbours 1 P at 1.54 Å, 1 Fe at 1.98 Å
O ×9 at 0.1582 0.6578 0.2576; neighbours 1 P at 1.52 Å, 1 Fe at 2.04 Å, 1 Co at 2.21 Å
O ×9 at 0.4465 0.1687 0.1421; neighbours 1 P at 1.52 Å, 1 Fe at 1.94 Å
O ×9 at 0.1990 0.0264 0.0616; neighbours 1 P at 1.61 Å, 1 Sb at 2.04 Å, 1 Co at 2.30 Å
O ×9 at 0.3434 0.8536 0.1067; neighbours 1 P at 1.53 Å, 1 Mg at 2.03 Å, 1 Co at 2.26 Å
O ×9 at 0.6036 0.4873 0.0344; neighbours 1 P at 1.50 Å, 1 Fe at 1.92 Å
Volume 459.7 Å³ per formula unit, formation energy −2.147 eV/atom

### MgCo2Fe3SbP6O24
Space group R3 (No. 146), 111 atoms in the conventional cell
Cell: a = 8.577 Å, c = 21.393 Å
Mg ×3 at 0.6667 0.3333 0.5898; neighbours 6 O at 2.01–2.07 Å
Fe ×3 at 0.0000 0.0000 0.6470; neighbours 6 O at 1.93–2.06 Å
Fe ×3 at 0.3333 0.6667 0.5167; neighbours 6 O at 1.92–2.08 Å
Fe ×3 at 0.0000 0.0000 0.3741; neighbours 6 O at 2.04–2.19 Å
Co ×3 at 0.3333 0.6667 0.6527; neighbours 6 O at 2.06–2.29 Å
Co ×3 at 0.0000 0.0000 0.5070; neighbours 6 O at 2.13–2.21 Å
Sb ×3 at 0.6667 0.3333 0.4598; neighbours 6 O at 2.02–2.19 Å
P ×9 at 0.9697 0.6372 0.5849; neighbours 4 O at 1.53–1.56 Å
P ×9 at 0.6221 0.6702 0.4164; neighbours 4 O at 1.50–1.61 Å
O ×9 at 0.6587 0.1343 0.6415; neighbours 1 P at 1.53 Å, 1 Mg at 2.01 Å, 1 Fe at 2.19 Å
O ×9 at 0.1574 0.6574 0.5852; neighbours 1 P at 1.53 Å, 1 Co at 2.06 Å, 1 Fe at 2.08 Å
O ×9 at 0.8497 0.5262 0.5288; neighbours 1 P at 1.56 Å, 1 Mg at 2.07 Å, 1 Sb at 2.19 Å
O ×9 at 0.9894 0.8237 0.5794; neighbours 1 P at 1.53 Å, 1 Fe at 2.06 Å, 1 Co at 2.13 Å
O ×9 at 0.4978 0.6160 0.4721; neighbours 1 P at 1.51 Å, 1 Fe at 1.92 Å
O ×9 at 0.6511 0.5040 0.3986; neighbours 1 P at 1.61 Å, 1 Sb at 2.02 Å, 1 Co at 2.29 Å
O ×9 at 0.8059 0.8287 0.4343; neighbours 1 P at 1.53 Å, 1 Fe at 2.04 Å, 1 Co at 2.21 Å
O ×9 at 0.1564 0.4572 0.3581; neighbours 1 P at 1.50 Å, 1 Fe at 1.93 Å
Volume 454.3 Å³ per formula unit, formation energy −2.116 eV/atom